Crystal structures of MgNi2Tb2O6 (computed, from a machine-learned potential, ±1.7 kcal/mol)

a) P1, 127.4 Å³ per formula unit, relative energy 0.0 kcal/mol
   Tb: 7 O at 2.24–2.84 Å
   Mg: 5 O at 1.96–2.11 Å
   Ni: 5 to 6 O at 2.00–2.32 Å
   O: 1 to 2 Ni at 2.00–2.32 Å, 0 to 1 Mg at 1.96–2.11 Å, 2 to 3 Tb at 2.24–2.84 Å

b) R3, 132.8 Å³ per formula unit, relative energy 15.5 kcal/mol
   Tb: 6 O at 2.22–2.34 Å
   Mg: 6 O at 2.04–2.39 Å
   Ni: 6 O at 2.06–2.34 Å
   O: 1 Mg at 2.04–2.39 Å, 2 Ni at 2.06–2.34 Å, 2 Tb at 2.22–2.34 Å

Crystal structures of MgNi2W2O8 (±7 meV/atom)

A) P1, 143.0 Å³ per formula unit, energy above the lowest 0 meV/atom
   Mg: 6 O at 1.99–2.24 Å
   Ni: 4 to 6 O at 1.92–2.17 Å, 0 to 1 W at 2.58 Å
   W: 6 O at 1.77–2.11 Å, 0 to 1 Ni at 2.58 Å
   O: 1 to 2 W at 1.77–2.11 Å, 0 to 2 Ni at 1.92–2.17 Å, 0 to 1 Mg at 1.99–2.24 Å

B) P1, 136.6 Å³ per formula unit, energy above the lowest 9 meV/atom
   Mg: 6 O at 1.94–2.19 Å
   Ni: 6 O at 2.01–2.32 Å
   W: 6 O at 1.85–2.14 Å, 1 W at 2.61 Å
   O: 0 to 1 Mg at 1.94–2.19 Å, 1 to 2 Ni at 2.01–2.32 Å, 1 to 2 W at 1.85–2.14 Å

Crystal structures of MgNi2Zn (±3 kJ/mol)

1) Cm, 51.6 Å³ per formula unit, energy above the lowest 26.1 kJ/mol
   Mg: 7 Ni at 2.54–2.61 Å, 2 Mg at 2.79 Å, 4 Zn at 2.83–2.92 Å
   Zn: 7 Ni at 2.52–2.68 Å, 2 Zn at 2.79 Å, 4 Mg at 2.83–2.92 Å
   Ni: 4 Ni at 2.50–2.79 Å, 3 Zn at 2.52–2.68 Å, 4 Mg at 2.54–2.58 Å
   Ni: 4 Ni at 2.50–2.79 Å, 4 Zn at 2.56–2.58 Å, 3 Mg at 2.60–2.61 Å
2) Fm-3m, 50.6 Å³ per formula unit, energy above the lowest 0.0 kJ/mol
   Mg: 8 Ni at 2.54 Å, 6 Zn at 2.94 Å
   Zn: 8 Ni at 2.54 Å, 6 Mg at 2.94 Å
   Ni: 4 Zn at 2.54 Å, 4 Mg at 2.54 Å, 6 Ni at 2.94 Å